## Crystal structure (calculated, ±0.7 kcal/mol per atom)

Na42Zn16Ta8Si21S15O144
Space group P1 (No. 1), 246 atoms in the conventional cell
Cell: a = 8.898 Å, b = 15.584 Å, c = 21.884 Å, α = 90.07 °, β = 90.27 °, γ = 90.10 °
Na: neighbours 5 to 8 O at 2.18–3.05 Å
Ta: neighbours 6 O at 1.84–2.21 Å
Zn: neighbours 4 to 5 O at 1.89–2.32 Å
Si: neighbours 4 O at 1.57–1.74 Å
S: neighbours 4 O at 1.42–1.55 Å
O: neighbours 0 to 1 Si at 1.57–1.74 Å, 0 to 1 Zn at 1.89–2.32 Å, 0 to 4 Na at 2.18–3.05 Å, 0 to 1 S at 1.42–1.55 Å, 0 to 1 Ta at 1.84–2.21 Å
Volume 3034.6 Å³ per formula unit, formation energy -13264 kcal/mol